## Polymorphs of GeAs3 (calculated, from a machine-learned potential, ±7 meV/atom)

a) R3m, 84.4 Å³ per formula unit, relative energy 13 meV/atom; a = 3.716 Å, c = 21.165 Å
   Ge (0.333, 0.667, 0.054): 3 As at 2.45 Å
   As (0.667, 0.333, 0.220): 3 As at 2.52 Å
   As (0.000, 0.000, 0.110): 3 Ge at 2.45 Å
   As (0.333, 0.667, 0.283): 3 As at 2.52 Å
b) P1, 83.2 Å³ per formula unit, relative energy 0 meV/atom; a = 3.746 Å, b = 3.987 Å, c = 5.626 Å, α = 82.7 °, β = 88.1 °, γ = 87.8 °
   Ge (0.114, 0.844, 0.977): 4 As at 2.51–2.85 Å
   As (0.614, 0.331, 0.469): 3 As at 2.45–2.51 Å
   As (0.132, 0.914, 0.524): 2 As at 2.49–2.51 Å, 1 Ge at 2.53 Å
   As (0.640, 0.410, 0.030): 1 As at 2.45 Å, 3 Ge at 2.51–2.85 Å


## Crystal structures (±0.05 eV per atom)

Ni4Ge3As9
Space group Cm (No. 8), 32 atoms in the conventional cell
Cell: a = 11.650 Å, b = 8.307 Å, c = 8.211 Å, β = 134.83 °
Ni ×4 at 0.2487 0.2505 0.4967
Ni ×4 at 0.2512 0.2477 0.0027
Ge ×2 at 0.8476 0.5000 0.4996
Ge ×2 at 0.6555 0.0000 0.5074
Ge ×2 at 0.1557 0.5000 0.8094
As ×2 at 0.3487 0.0000 0.2016
As ×4 at 0.3476 0.1554 0.8456
As ×4 at 0.1487 0.3465 0.1484
As ×4 at 0.4991 0.6522 0.6542
As ×4 at 0.0009 0.8492 0.3433
Volume 281.8 Å³ per formula unit, formation energy -3.07 eV per formula unit

---

NaNi3O8
Space group P1 (No. 1), 12 atoms in the conventional cell
Cell: a = 4.834 Å, b = 4.861 Å, c = 6.591 Å, α = 83.18 °, β = 75.29 °, γ = 61.33 °
Na ×1 at 0.8574 0.0200 0.5000
Ni ×1 at 0.8320 0.9679 0.0014
Ni ×1 at 0.4987 0.6347 0.9989
Ni ×1 at 0.1645 0.3007 0.9995
O ×1 at 0.1942 0.9940 0.8423
O ×1 at 0.4380 0.9775 0.1487
O ×1 at 0.8841 0.6339 0.8516
O ×1 at 0.5579 0.2880 0.8500
O ×1 at 0.1126 0.6401 0.1482
O ×1 at 0.8012 0.2751 0.1591
O ×1 at 0.6388 0.6462 0.4974
O ×1 at 0.4007 0.6221 0.5028
Volume 131.4 Å³ per formula unit, formation energy -10.50 eV per formula unit

---

Hf9Re4Se
Space group P6_3/mmc (No. 194), 28 atoms in the conventional cell
Cell: a = 8.596 Å, c = 8.555 Å
Hf ×12 at 0.8078 0.6157 0.9499
Hf ×6 at 0.4551 0.9103 0.7500
Re ×6 at 0.1097 0.2193 0.7500
Re ×2 at 0.0000 0.0000 0.0000
Se ×2 at 0.6667 0.3333 0.7500
Volume 273.7 Å³ per formula unit, formation energy -6.08 eV per formula unit


## Polymorphs of HAs3O6 (±1.5 kcal/mol)

a) Pc, 135.1 Å³ per formula unit, energy above the lowest 11.8 kcal/mol; a = 13.152 Å, b = 4.674 Å, c = 9.322 Å, β = 109.4 °
   As: 3 to 4 O at 1.62–1.86 Å
   H: 1 O at 0.99 Å
   O: 1 to 2 As at 1.62–1.86 Å, 0 to 1 H at 0.99 Å
b) P2_1/c, 139.3 Å³ per formula unit, energy above the lowest 0.0 kcal/mol; a = 12.129 Å, b = 4.605 Å, c = 10.956 Å, β = 114.4 °
   As: 3 to 4 O at 1.64–1.85 Å
   H: 1 O at 1.02 Å
   O: 1 to 2 As at 1.64–1.85 Å, 0 to 1 H at 1.02 Å


## Crystal structures (±0.05 eV per atom)

### NaZnH4AsO6
Space group P-1 (No. 2), 26 atoms in the conventional cell
Cell: a = 5.676 Å, b = 6.088 Å, c = 7.805 Å, α = 92.16 °, β = 92.08 °, γ = 91.25 °
Na ×1 at 0.0000 0.0000 0.0000
Na ×1 at 0.5000 0.5000 0.0000
Zn ×2 at 0.3084 0.2488 0.3874
As ×2 at 0.8126 0.2548 0.6180
H ×2 at 0.2542 0.2042 0.7686
H ×2 at 0.4655 0.0935 0.8526
H ×2 at 0.0639 0.6034 0.8333
H ×2 at 0.1302 0.6094 0.0290
O ×2 at 0.6444 0.2555 0.4395
O ×2 at 0.1017 0.2547 0.5808
O ×2 at 0.7539 0.0360 0.7392
O ×2 at 0.7700 0.4852 0.7445
O ×2 at 0.3282 0.1781 0.8816
O ×2 at 0.1662 0.6754 0.9218
Volume 134.6 Å³ per formula unit, formation energy -19.40 eV per formula unit

### H5As3O10
Space group P1 (No. 1), 18 atoms in the conventional cell
Cell: a = 4.650 Å, b = 5.719 Å, c = 7.196 Å, α = 100.57 °, β = 97.46 °, γ = 100.29 °
As ×1 at 0.5010 0.4946 0.4963
As ×1 at 0.9003 0.2407 0.2258
As ×1 at 0.1067 0.7551 0.7630
H ×1 at 0.7734 0.8395 0.1179
H ×1 at 0.2070 0.1508 0.8960
H ×1 at 0.0003 0.5317 0.9884
H ×1 at 0.4488 0.8031 0.3401
H ×1 at 0.5582 0.2052 0.6714
O ×1 at 0.0035 0.2845 0.0222
O ×1 at 0.6833 0.9565 0.1964
O ×1 at 0.3110 0.0427 0.8138
O ×1 at 0.6754 0.4346 0.2822
O ×1 at 0.8148 0.7561 0.5998
O ×1 at 0.1858 0.2409 0.3981
O ×1 at 0.6886 0.3034 0.6063
O ×1 at 0.3148 0.6939 0.3954
O ×1 at 0.3314 0.5615 0.7168
O ×1 at 0.9958 0.7055 0.9701
Volume 182.5 Å³ per formula unit, formation energy -22.88 eV per formula unit


## Crystal structures (±0.07 eV per atom)

SrU2H8As2O12
Space group Pc (No. 7), 50 atoms in the conventional cell
Cell: a = 7.197 Å, b = 7.172 Å, c = 12.478 Å, β = 95.08 °
Sr ×2; neighbours 8 O at 2.60–2.83 Å
U ×2; neighbours 6 O at 1.79–2.32 Å
U ×2; neighbours 6 O at 1.79–2.32 Å
As ×2; neighbours 4 O at 1.66–1.69 Å
As ×2; neighbours 4 O at 1.67–1.69 Å
H ×2
H ×2; neighbours 1 H at 0.74 Å
H ×2; neighbours 1 H at 0.74 Å
H ×2; neighbours 1 H at 0.74 Å
H ×2; neighbours 1 H at 0.74 Å
H ×2
H ×2; neighbours 1 H at 0.74 Å
H ×2; neighbours 1 H at 0.74 Å
O ×2; neighbours 1 As at 1.69 Å, 1 U at 2.32 Å, 1 Sr at 2.61 Å
O ×2; neighbours 1 U at 1.79 Å, 1 Sr at 2.83 Å
O ×2; neighbours 1 As at 1.67 Å, 1 U at 2.23 Å
O ×2; neighbours 1 As at 1.69 Å, 1 U at 2.31 Å, 1 Sr at 2.63 Å
O ×2; neighbours 1 U at 1.82 Å, 1 Sr at 2.72 Å
O ×2; neighbours 1 As at 1.66 Å, 1 U at 2.23 Å
O ×2; neighbours 1 As at 1.67 Å, 1 U at 2.23 Å
O ×2; neighbours 1 As at 1.69 Å, 1 U at 2.31 Å, 1 Sr at 2.62 Å
O ×2; neighbours 1 As at 1.69 Å, 1 U at 2.32 Å, 1 Sr at 2.60 Å
O ×2; neighbours 1 As at 1.67 Å, 1 U at 2.23 Å
O ×2; neighbours 1 U at 1.82 Å, 1 Sr at 2.72 Å
O ×2; neighbours 1 U at 1.79 Å, 1 Sr at 2.82 Å
Volume 320.8 Å³ per formula unit, formation energy -44.52 eV per formula unit

SrZnHAsO5
Space group P2_12_12_1 (No. 19), 36 atoms in the conventional cell
Cell: a = 6.017 Å, b = 7.601 Å, c = 9.231 Å
Sr ×4; neighbours 8 O at 2.47–2.68 Å
Zn ×4; neighbours 6 O at 1.94–2.34 Å
As ×4; neighbours 4 O at 1.68–1.70 Å
H ×4; neighbours 1 O at 0.97 Å
O ×4; neighbours 1 As at 1.70 Å, 2 Zn at 2.09–2.34 Å, 1 Sr at 2.64 Å
O ×4; neighbours 1 As at 1.68 Å, 2 Sr at 2.59–2.66 Å
O ×4; neighbours 1 As at 1.69 Å, 1 Zn at 2.20 Å, 2 Sr at 2.64 Å
O ×4; neighbours 1 As at 1.69 Å, 1 Zn at 2.21 Å, 2 Sr at 2.56–2.68 Å
O ×4; neighbours 1 H at 0.97 Å, 2 Zn at 1.94 Å, 1 Sr at 2.47 Å
Volume 105.6 Å³ per formula unit, formation energy -19.09 eV per formula unit

HAsTeO5
Space group P2_1/c (No. 14), 32 atoms in the conventional cell
Cell: a = 7.265 Å, b = 5.990 Å, c = 9.398 Å, β = 102.63 °
Te ×4; neighbours 5 O at 1.91–2.19 Å
As ×4; neighbours 4 O at 1.67–1.70 Å
H ×4; neighbours 1 O at 0.98 Å
O ×4; neighbours 2 Te at 1.91–2.03 Å
O ×4; neighbours 1 As at 1.67 Å, 1 Te at 2.16 Å
O ×4; neighbours 1 As at 1.70 Å, 1 Te at 2.05 Å
O ×4; neighbours 1 As at 1.68 Å, 1 Te at 2.19 Å
O ×4; neighbours 1 H at 0.98 Å, 1 As at 1.70 Å
Volume 99.8 Å³ per formula unit, formation energy -9.87 eV per formula unit

UH6As2O11
Space group C2/c (No. 15), 80 atoms in the conventional cell
Cell: a = 13.155 Å, b = 8.815 Å, c = 8.947 Å, β = 125.14 °
U ×4; neighbours 7 O at 1.78–2.43 Å
As ×8; neighbours 4 O at 1.67–1.70 Å
H ×8; neighbours 1 O at 0.96 Å
H ×8; neighbours 1 O at 0.99 Å
H ×8; neighbours 1 O at 0.99 Å
O ×8; neighbours 1 As at 1.67 Å, 1 U at 2.37 Å
O ×8; neighbours 1 As at 1.67 Å, 1 U at 2.39 Å
O ×8; neighbours 1 U at 1.78 Å
O ×8; neighbours 1 H at 0.99 Å, 1 As at 1.70 Å
O ×8; neighbours 1 H at 0.99 Å, 1 As at 1.70 Å
O ×4; neighbours 2 H at 0.96 Å, 1 U at 2.43 Å
Volume 212.1 Å³ per formula unit, formation energy -33.46 eV per formula unit

VH4As2O9
Space group P4/ncc (No. 130), 64 atoms in the conventional cell
Cell: a = 9.089 Å, c = 8.024 Å
V ×4; neighbours 6 O at 1.60–2.41 Å
As ×8; neighbours 4 O at 1.65–1.72 Å
H ×16; neighbours 1 O at 0.98 Å
O ×16; neighbours 1 H at 0.98 Å, 1 As at 1.72 Å
O ×16; neighbours 1 As at 1.65 Å, 1 V at 1.97 Å
O ×4; neighbours 2 V at 1.60–2.41 Å
Volume 165.7 Å³ per formula unit, formation energy -24.48 eV per formula unit

Zn2H3AsO6
Space group P2_1/c (No. 14), 96 atoms in the conventional cell
Cell: a = 12.692 Å, b = 7.904 Å, c = 10.178 Å, β = 104.26 °
Zn ×4; neighbours 6 O at 2.03–2.13 Å
Zn ×4; neighbours 5 O at 1.96–2.10 Å
Zn ×4; neighbours 5 O at 1.96–2.31 Å
Zn ×4; neighbours 5 O at 1.99–2.10 Å
As ×4; neighbours 4 O at 1.68 Å
As ×4; neighbours 4 O at 1.66–1.69 Å
H ×4; neighbours 1 O at 0.96 Å
H ×4; neighbours 1 O at 0.98 Å
H ×4; neighbours 1 O at 0.97 Å
H ×4; neighbours 1 O at 0.98 Å
H ×4; neighbours 1 O at 0.98 Å
H ×4; neighbours 1 O at 0.99 Å
O ×4; neighbours 1 As at 1.68 Å, 2 Zn at 2.03–2.31 Å
O ×4; neighbours 1 As at 1.68 Å, 2 Zn at 2.01–2.05 Å
O ×4; neighbours 1 As at 1.69 Å, 2 Zn at 2.03–2.10 Å
O ×4; neighbours 1 As at 1.69 Å, 1 Zn at 1.99 Å
O ×4; neighbours 1 As at 1.69 Å, 2 Zn at 2.01–2.13 Å
O ×4; neighbours 1 As at 1.68 Å, 2 Zn at 1.96–2.13 Å
O ×4; neighbours 1 As at 1.66 Å, 2 Zn at 2.10 Å
O ×4; neighbours 1 As at 1.69 Å, 1 Zn at 1.98 Å
O ×4; neighbours 2 H at 0.97 Å, 1 Zn at 2.06 Å
O ×4; neighbours 1 H at 0.96 Å, 3 Zn at 2.08–2.12 Å
O ×4; neighbours 1 H at 0.98 Å, 2 Zn at 1.96 Å
O ×4; neighbours 2 H at 0.98 Å, 1 Zn at 2.01 Å
Volume 123.7 Å³ per formula unit, formation energy -18.20 eV per formula unit


## Polymorphs of NaH4AsO5 (±1.7 kcal/mol)

a) P2_1/m, 112.6 Å³ per formula unit, energy above the lowest 0.3 kcal/mol
   Na: 6 O at 2.34–2.51 Å
   As: 4 O at 1.64–1.72 Å
   H: 1 O at 0.97–1.00 Å
   O: 0 to 2 H at 0.97–1.00 Å, 0 to 1 As at 1.64–1.72 Å, 0 to 2 Na at 2.34–2.51 Å
b) P2_12_12_1, 109.8 Å³ per formula unit, energy above the lowest 0.0 kcal/mol
   Na: 6 O at 2.36–2.66 Å
   As: 4 O at 1.65–1.73 Å
   H: 1 O at 0.97–1.00 Å
   O: 0 to 2 H at 0.97–1.00 Å, 0 to 1 As at 1.65–1.73 Å, 1 to 2 Na at 2.36–2.66 Å


## Crystal structures (±0.05 eV/atom)

Pt5InAs
Space group P4/mmm (No. 123), 7 atoms in the conventional cell
Cell: a = 3.979 Å, c = 7.062 Å
In ×1 at 0.0000 0.0000 0.0000; neighbours 12 Pt at 2.81–2.83 Å
As ×1 at 0.5000 0.5000 0.5000; neighbours 8 Pt at 2.50 Å
Pt ×4 at 0.5000 0.0000 0.2856; neighbours 2 As at 2.50 Å, 7 Pt at 2.81–3.03 Å, 2 In at 2.83 Å
Pt ×1 at 0.5000 0.5000 0.0000; neighbours 4 In at 2.81 Å, 8 Pt at 2.83 Å
Volume 111.8 Å³ per formula unit, formation energy -0.358 eV/atom

In2SbAs
Space group R3m (No. 160), 12 atoms in the conventional cell
Cell: a = 4.425 Å, c = 21.695 Å
In ×3 at 0.6667 0.3333 0.3380; neighbours 1 As at 2.62 Å, 3 Sb at 2.75 Å
In ×3 at 0.0000 0.0000 0.4955; neighbours 3 As at 2.68 Å, 1 Sb at 2.80 Å
Sb ×3 at 0.0000 0.0000 0.6244; neighbours 4 In at 2.75–2.80 Å
As ×3 at 0.6667 0.3333 0.4588; neighbours 4 In at 2.62–2.68 Å
Volume 122.6 Å³ per formula unit, formation energy -0.238 eV/atom


## Polymorphs of InH4AsO6 (±7 meV/atom)

A) Pbca, 130.0 Å³ per formula unit, relative energy 337 meV/atom; a = 7.602 Å, b = 11.354 Å, c = 12.053 Å
   In: 6 O at 2.10–2.27 Å
   As: 3 O at 1.71–1.88 Å
   H: 1 O at 0.97–1.04 Å
   O: 0 to 1 H at 0.97–1.04 Å, 0 to 1 O at 1.44 Å, 0 to 2 In at 2.10–2.27 Å, 0 to 1 As at 1.71–1.88 Å
B) Pbca, 121.0 Å³ per formula unit, relative energy 0 meV/atom; a = 9.033 Å, b = 10.290 Å, c = 10.412 Å
   In: 6 O at 2.10–2.22 Å
   As: 4 O at 1.68 Å
   H: 1 O at 0.97–0.99 Å
   O: 0 to 1 As at 1.68 Å, 1 In at 2.10–2.22 Å, 0 to 2 H at 0.97–0.99 Å